Crystal structures (computed, ±0.03 eV/atom)

RbC2NS2O5F6
Space group I-4 (No. 82), 136 atoms in the conventional cell
Cell: a = 16.151 Å, c = 7.486 Å
Rb ×8 at 0.2775 0.6764 0.7509; neighbours 8 O at 2.85–3.36 Å, 1 N at 3.46 Å, 2 F at 3.57–3.65 Å
C ×8 at 0.1075 0.4573 0.4999; neighbours 3 F at 1.32 Å, 1 S at 1.83 Å
C ×8 at 0.3859 0.5606 0.2684; neighbours 3 F at 1.32 Å, 1 S at 1.84 Å
S ×8 at 0.2208 0.4532 0.5037; neighbours 2 O at 1.43 Å, 1 N at 1.58 Å, 1 C at 1.83 Å
S ×8 at 0.2729 0.5645 0.2413; neighbours 2 O at 1.43 Å, 1 N at 1.58 Å, 1 C at 1.84 Å
N ×8 at 0.2460 0.4755 0.3060; neighbours 2 S at 1.58 Å, 1 Rb at 3.46 Å
O ×8 at 0.2456 0.5109 0.6383; neighbours 1 S at 1.43 Å, 1 Rb at 2.85 Å
O ×8 at 0.2381 0.3670 0.5318; neighbours 1 S at 1.44 Å, 2 Rb at 2.91–3.01 Å
O ×8 at 0.2454 0.6326 0.3493; neighbours 1 S at 1.43 Å, 2 Rb at 3.13–3.19 Å
O ×8 at 0.2624 0.5697 0.0522; neighbours 1 S at 1.43 Å, 1 Rb at 2.85 Å
O ×8 at 0.1036 0.7133 0.5174; neighbours 2 Rb at 3.29–3.36 Å
F ×8 at 0.0790 0.4205 0.6458; neighbours 1 C at 1.32 Å, 1 Rb at 3.65 Å
F ×8 at 0.0784 0.4187 0.3575; neighbours 1 C at 1.32 Å
F ×8 at 0.0824 0.5352 0.4973; neighbours 1 C at 1.32 Å
F ×8 at 0.4146 0.4885 0.2097; neighbours 1 C at 1.33 Å
F ×8 at 0.4064 0.5692 0.4391; neighbours 1 C at 1.33 Å, 1 Rb at 3.57 Å
F ×8 at 0.9205 0.1209 0.6749; neighbours 1 C at 1.32 Å
Volume 244.1 Å³ per formula unit, formation energy -1.211 eV/atom

RbC2NS2O4F4
Space group P2_1/c (No. 14), 112 atoms in the conventional cell
Cell: a = 5.391 Å, b = 17.996 Å, c = 17.017 Å, β = 91.01 °
Rb ×4 at 0.4879 0.2542 0.7385; neighbours 7 O at 2.80–3.67 Å, 3 F at 2.89–3.63 Å
Rb ×4 at 0.5119 0.8770 0.0338; neighbours 8 O at 2.85–3.74 Å, 4 N at 3.01–3.67 Å
C ×4 at 0.0314 0.3489 0.0550; neighbours 2 F at 1.33 Å, 1 C at 1.56 Å, 1 S at 1.87 Å
C ×4 at 0.9855 0.9394 0.7922; neighbours 2 F at 1.33 Å, 1 C at 1.56 Å, 1 S at 1.84 Å
C ×4 at 0.0630 0.9947 0.2657; neighbours 2 F at 1.33 Å, 1 C at 1.56 Å, 1 S at 1.87 Å
C ×4 at 0.9942 0.6276 0.0328; neighbours 2 F at 1.33 Å, 1 C at 1.56 Å, 1 S at 1.84 Å
S ×4 at 0.9503 0.4080 0.2945; neighbours 2 O at 1.43 Å, 1 N at 1.59 Å, 1 C at 1.87 Å
S ×4 at 0.9485 0.5223 0.3916; neighbours 2 O at 1.43 Å, 1 N at 1.59 Å, 1 C at 1.84 Å
S ×4 at 0.0070 0.7459 0.4420; neighbours 2 O at 1.43 Å, 1 N at 1.59 Å, 1 C at 1.87 Å
S ×4 at 0.9541 0.7865 0.5904; neighbours 2 O at 1.43 Å, 1 N at 1.58 Å, 1 C at 1.84 Å
N ×4 at 0.9168 0.2688 0.4688; neighbours 2 S at 1.58 Å, 2 Rb at 3.02–3.64 Å
N ×4 at 0.9414 0.5576 0.6260; neighbours 2 S at 1.59 Å, 2 Rb at 3.01–3.67 Å
O ×4 at 0.9035 0.2080 0.3383; neighbours 1 S at 1.43 Å, 2 Rb at 2.87–3.67 Å
O ×4 at 0.3092 0.2757 0.9030; neighbours 1 S at 1.44 Å, 2 Rb at 3.00–3.10 Å
O ×4 at 0.7688 0.7166 0.4188; neighbours 1 S at 1.44 Å, 2 Rb at 2.95–3.04 Å
O ×4 at 0.7879 0.2712 0.6069; neighbours 1 S at 1.43 Å, 2 Rb at 2.80–3.44 Å
O ×4 at 0.8926 0.0612 0.0545; neighbours 1 S at 1.43 Å, 2 Rb at 2.85–3.74 Å
O ×4 at 0.1278 0.1415 0.7616; neighbours 1 S at 1.43 Å, 1 Rb at 2.84 Å
O ×4 at 0.3138 0.4760 0.5948; neighbours 1 S at 1.44 Å, 2 Rb at 2.99–3.04 Å
O ×4 at 0.6991 0.1180 0.7999; neighbours 1 S at 1.44 Å, 2 Rb at 2.89–3.07 Å
F ×4 at 0.2854 0.4983 0.8001; neighbours 1 C at 1.33 Å
F ×4 at 0.1723 0.0761 0.4486; neighbours 1 C at 1.33 Å
F ×4 at 0.2541 0.1325 0.5837; neighbours 1 C at 1.33 Å, 1 Rb at 3.63 Å
F ×4 at 0.1113 0.4933 0.1798; neighbours 1 C at 1.33 Å
F ×4 at 0.2219 0.6013 0.0471; neighbours 1 C at 1.33 Å
F ×4 at 0.7827 0.4146 0.7150; neighbours 1 C at 1.33 Å, 1 Rb at 3.32 Å
F ×4 at 0.8272 0.8837 0.7779; neighbours 1 C at 1.34 Å, 1 Rb at 2.89 Å
F ×4 at 0.8554 0.1192 0.5977; neighbours 1 C at 1.33 Å
Volume 206.3 Å³ per formula unit, formation energy -1.257 eV/atom

CN2S4O3F3
Space group P2_1/c (No. 14), 52 atoms in the conventional cell
Cell: a = 8.321 Å, b = 10.568 Å, c = 11.781 Å, β = 133.67 °
C ×4 at 0.2131 0.9821 0.7715; neighbours 3 F at 1.33 Å, 1 S at 1.83 Å
S ×4 at 0.9230 0.6343 0.7676; neighbours 3 O at 1.44–1.46 Å, 1 C at 1.83 Å
S ×4 at 0.3833 0.0969 0.5529; neighbours 1 N at 1.62 Å, 1 S at 2.14 Å
S ×4 at 0.5612 0.5767 0.1631; neighbours 1 N at 1.62 Å, 1 S at 2.14 Å
S ×4 at 0.7912 0.1311 0.8519; neighbours 2 N at 1.57 Å
N ×4 at 0.7774 0.5160 0.3293; neighbours 2 S at 1.57–1.62 Å
N ×4 at 0.4321 0.6889 0.8012; neighbours 2 S at 1.57–1.62 Å
O ×4 at 0.1694 0.1740 0.8846; neighbours 1 S at 1.44 Å
O ×4 at 0.1573 0.5999 0.8749; neighbours 1 S at 1.46 Å
O ×4 at 0.1354 0.2095 0.6637; neighbours 1 S at 1.44 Å
F ×4 at 0.1242 0.5748 0.1380; neighbours 1 C at 1.33 Å
F ×4 at 0.5719 0.4997 0.6445; neighbours 1 C at 1.33 Å
F ×4 at 0.1920 0.9048 0.8497; neighbours 1 C at 1.33 Å
Volume 187.4 Å³ per formula unit, formation energy -0.714 eV/atom

CN2Se2S2O3F3
Space group P2_1/c (No. 14), 52 atoms in the conventional cell
Cell: a = 8.540 Å, b = 10.705 Å, c = 12.170 Å, β = 133.89 °
C ×4 at 0.7849 0.9826 0.2263; neighbours 3 F at 1.33 Å, 1 S at 1.83 Å
Se ×4 at 0.4441 0.5895 0.8372; neighbours 1 N at 1.79 Å, 1 Se at 2.36 Å
Se ×4 at 0.6309 0.1010 0.4509; neighbours 1 N at 1.79 Å, 1 Se at 2.36 Å
S ×4 at 0.2058 0.1266 0.1455; neighbours 2 N at 1.56 Å
S ×4 at 0.9201 0.1321 0.2648; neighbours 3 O at 1.44–1.46 Å, 1 C at 1.83 Å
N ×4 at 0.5827 0.8073 0.7121; neighbours 1 S at 1.56 Å, 1 Se at 1.79 Å
N ×4 at 0.2122 0.9820 0.1623; neighbours 1 S at 1.56 Å, 1 Se at 1.79 Å
O ×4 at 0.8653 0.2072 0.3324; neighbours 1 S at 1.44 Å
O ×4 at 0.8297 0.1718 0.1174; neighbours 1 S at 1.44 Å
O ×4 at 0.8511 0.9033 0.6305; neighbours 1 S at 1.46 Å
F ×4 at 0.4254 0.9994 0.8572; neighbours 1 C at 1.33 Å
F ×4 at 0.1925 0.4049 0.3470; neighbours 1 C at 1.33 Å
F ×4 at 0.1290 0.4285 0.1431; neighbours 1 C at 1.33 Å
Volume 200.5 Å³ per formula unit, formation energy -0.707 eV/atom

SrC4N2S4O8F12
Space group P2/c (No. 13), 62 atoms in the conventional cell
Cell: a = 11.122 Å, b = 6.501 Å, c = 12.474 Å, β = 103.72 °
Sr ×2 at 0.0000 0.4055 0.2500; neighbours 8 O at 2.53–2.64 Å
C ×4 at 0.6694 0.5026 0.4374; neighbours 3 F at 1.32 Å, 1 S at 1.83 Å
C ×4 at 0.6520 0.0548 0.6661; neighbours 3 F at 1.32 Å, 1 S at 1.84 Å
S ×4 at 0.8179 0.3672 0.4759; neighbours 2 O at 1.43 Å, 1 N at 1.56 Å, 1 C at 1.83 Å
S ×4 at 0.1899 0.8974 0.3499; neighbours 2 O at 1.43 Å, 1 N at 1.57 Å, 1 C at 1.84 Å
N ×4 at 0.2120 0.1573 0.9755; neighbours 2 S at 1.56 Å
O ×4 at 0.1495 0.3323 0.1269; neighbours 1 S at 1.43 Å, 1 Sr at 2.56 Å
O ×4 at 0.1314 0.0945 0.3302; neighbours 1 S at 1.43 Å, 1 Sr at 2.56 Å
O ×4 at 0.8948 0.5038 0.5532; neighbours 1 S at 1.44 Å, 1 Sr at 2.53 Å
O ×4 at 0.8581 0.7350 0.2265; neighbours 1 S at 1.44 Å, 1 Sr at 2.64 Å
F ×4 at 0.4053 0.0750 0.4105; neighbours 1 C at 1.32 Å
F ×4 at 0.3712 0.5352 0.9726; neighbours 1 C at 1.32 Å
F ×4 at 0.6867 0.3188 0.8929; neighbours 1 C at 1.32 Å
F ×4 at 0.4111 0.2290 0.8431; neighbours 1 C at 1.32 Å
F ×4 at 0.6587 0.0254 0.2646; neighbours 1 C at 1.32 Å
F ×4 at 0.4131 0.3938 0.1338; neighbours 1 C at 1.32 Å
Volume 438.1 Å³ per formula unit, formation energy -1.479 eV/atom

CSbN2OF3
Space group Pca2_1 (No. 29), 32 atoms in the conventional cell
Cell: a = 7.340 Å, b = 9.436 Å, c = 7.436 Å
Sb ×4 at 0.9087 0.3846 0.5299; neighbours 3 F at 1.90–1.94 Å
C ×4 at 0.0206 0.2153 0.1245; neighbours 1 O at 1.20 Å, 2 N at 1.36 Å
N ×4 at 0.6290 0.8996 0.1536; neighbours 1 N at 1.32 Å, 1 C at 1.36 Å
N ×4 at 0.5468 0.8861 0.9970; neighbours 1 N at 1.32 Å, 1 C at 1.36 Å
O ×4 at 0.0482 0.6763 0.6755; neighbours 1 C at 1.20 Å
F ×4 at 0.1353 0.8139 0.0188; neighbours 1 Sb at 1.90 Å
F ×4 at 0.9205 0.3772 0.7905; neighbours 1 Sb at 1.94 Å
F ×4 at 0.6665 0.6530 0.5271; neighbours 1 Sb at 1.93 Å
Volume 128.8 Å³ per formula unit, formation energy -0.898 eV/atom

CNS2F5
Space group P-1 (No. 2), 18 atoms in the conventional cell
Cell: a = 4.754 Å, b = 7.309 Å, c = 7.819 Å, α = 97.47 °, β = 90.73 °, γ = 91.26 °
C ×2 at 0.6255 0.4901 0.2173; neighbours 1 N at 1.22 Å, 1 S at 1.55 Å
S ×2 at 0.1137 0.1903 0.7734; neighbours 5 F at 1.56 Å, 1 N at 1.67 Å
S ×2 at 0.4855 0.3270 0.2945; neighbours 1 C at 1.55 Å
N ×2 at 0.7296 0.6107 0.1421; neighbours 1 C at 1.22 Å, 1 S at 1.67 Å
F ×2 at 0.2638 0.0885 0.9116; neighbours 1 S at 1.56 Å
F ×2 at 0.1406 0.7689 0.1034; neighbours 1 S at 1.57 Å
F ×2 at 0.0359 0.9978 0.3008; neighbours 1 S at 1.57 Å
F ×2 at 0.9561 0.2834 0.6295; neighbours 1 S at 1.58 Å
F ×2 at 0.3620 0.1401 0.6450; neighbours 1 S at 1.58 Å
Volume 134.6 Å³ per formula unit, formation energy -0.976 eV/atom

C4TeN8S4F4
Space group P1 (No. 1), 42 atoms in the conventional cell
Cell: a = 5.537 Å, b = 5.566 Å, c = 21.328 Å, α = 83.58 °, β = 87.60 °, γ = 85.69 °
Te ×1 at 0.5160 0.7512 0.4472; neighbours 1 N at 1.95 Å, 3 S at 2.63–2.70 Å
Te ×1 at 0.6787 0.0481 0.9467; neighbours 1 N at 1.95 Å, 3 S at 2.62–2.71 Å
C ×1 at 0.3685 0.5913 0.3452; neighbours 2 N at 1.29–1.36 Å, 1 S at 1.83 Å
C ×1 at 0.5286 0.1490 0.1013; neighbours 2 N at 1.29–1.37 Å, 1 S at 1.79 Å
C ×1 at 0.6536 0.5324 0.6023; neighbours 2 N at 1.28–1.38 Å, 1 S at 1.79 Å
C ×1 at 0.4953 0.9099 0.8465; neighbours 2 N at 1.29–1.36 Å, 1 S at 1.83 Å
C ×1 at 0.0839 0.5694 0.7122; neighbours 2 N at 1.16–1.32 Å
C ×1 at 0.0325 0.5348 0.9095; neighbours 2 N at 1.17–1.31 Å
C ×1 at 0.9977 0.1134 0.4097; neighbours 2 N at 1.17–1.30 Å
C ×1 at 0.8267 0.3683 0.2233; neighbours 2 N at 1.16–1.32 Å
S ×1 at 0.4950 0.8863 0.3252; neighbours 1 F at 1.61 Å, 1 C at 1.83 Å, 1 Te at 2.63 Å
S ×1 at 0.3623 0.0061 0.0473; neighbours 1 F at 1.74 Å, 1 C at 1.79 Å, 1 S at 2.41 Å, 1 Te at 2.71 Å
S ×1 at 0.5057 0.3954 0.5440; neighbours 1 F at 1.75 Å, 1 C at 1.79 Å, 1 S at 2.38 Å, 1 Te at 2.70 Å
S ×1 at 0.7761 0.0584 0.8252; neighbours 1 F at 1.61 Å, 1 C at 1.83 Å, 1 Te at 2.62 Å
S ×1 at 0.9449 0.8777 0.6150; neighbours 2 N at 1.53–1.55 Å
S ×1 at 0.3706 0.3929 0.9838; neighbours 1 N at 1.64 Å, 1 S at 2.41 Å, 1 Te at 2.64 Å
S ×1 at 0.8756 0.4303 0.4837; neighbours 1 N at 1.64 Å, 1 S at 2.38 Å, 1 Te at 2.65 Å
S ×1 at 0.8794 0.4520 0.1002; neighbours 2 N at 1.53–1.55 Å
N ×1 at 0.2869 0.4750 0.3023; neighbours 1 C at 1.29 Å, 1 F at 1.41 Å
N ×1 at 0.4660 0.1586 0.1598; neighbours 1 C at 1.29 Å, 1 F at 1.39 Å
N ×1 at 0.6680 0.4429 0.6603; neighbours 1 C at 1.28 Å, 1 F at 1.38 Å
N ×1 at 0.3836 0.8090 0.8055; neighbours 1 C at 1.29 Å, 1 F at 1.41 Å
N ×1 at 0.3748 0.4992 0.4069; neighbours 1 C at 1.36 Å, 1 Te at 1.95 Å
N ×1 at 0.7227 0.2681 0.0747; neighbours 1 C at 1.37 Å, 1 S at 1.55 Å
N ×1 at 0.7517 0.7498 0.5828; neighbours 1 C at 1.38 Å, 1 S at 1.55 Å
N ×1 at 0.4120 0.9182 0.9072; neighbours 1 C at 1.36 Å, 1 Te at 1.95 Å
N ×1 at 0.0774 0.7761 0.6748; neighbours 1 C at 1.32 Å, 1 S at 1.53 Å
N ×1 at 0.1221 0.3551 0.9482; neighbours 1 C at 1.31 Å, 1 S at 1.64 Å
N ×1 at 0.8271 0.1954 0.4474; neighbours 1 C at 1.30 Å, 1 S at 1.64 Å
N ×1 at 0.8981 0.4891 0.1697; neighbours 1 C at 1.32 Å, 1 S at 1.53 Å
N ×1 at 0.1126 0.3958 0.7477; neighbours 1 C at 1.16 Å
N ×1 at 0.9202 0.6813 0.8767; neighbours 1 C at 1.17 Å
N ×1 at 0.1349 0.0047 0.3782; neighbours 1 C at 1.17 Å
N ×1 at 0.7860 0.2724 0.2735; neighbours 1 C at 1.16 Å
F ×1 at 0.2489 0.0516 0.1736; neighbours 1 N at 1.39 Å
F ×1 at 0.3122 0.6165 0.2434; neighbours 1 N at 1.41 Å
F ×1 at 0.5206 0.8291 0.7481; neighbours 1 N at 1.41 Å
F ×1 at 0.5652 0.2220 0.6700; neighbours 1 N at 1.38 Å
F ×1 at 0.7498 0.7738 0.2982; neighbours 1 S at 1.61 Å
F ×1 at 0.3976 0.7289 0.0934; neighbours 1 S at 1.74 Å
F ×1 at 0.2321 0.4067 0.5883; neighbours 1 S at 1.75 Å
F ×1 at 0.6386 0.3140 0.8010; neighbours 1 S at 1.61 Å
Volume 325.5 Å³ per formula unit, formation energy 0.392 eV/atom